Relaxed crystal structures (computed, from a machine-learned potential, ±0.05 eV/atom)

### Mg6CuBi
Space group Amm2 (No. 38), 16 atoms in the conventional cell
Cell: a = 4.890 Å, b = 6.674 Å, c = 10.616 Å
Mg ×4 at 0.5000 0.7465 0.0932; neighbours 2 Cu at 2.91–3.36 Å, 8 Mg at 3.05–3.38 Å, 2 Bi at 3.13 Å
Mg ×4 at 0.0000 0.7777 0.9114; neighbours 7 Mg at 2.97–3.28 Å, 2 Cu at 3.02 Å, 2 Bi at 3.15 Å
Mg ×2 at 0.0000 0.5000 0.1666; neighbours 2 Cu at 2.93 Å, 10 Mg at 2.99–3.34 Å
Mg ×2 at 0.0000 0.5000 0.6613; neighbours 10 Mg at 3.04–3.34 Å, 2 Bi at 3.11 Å
Cu ×2 at 0.5000 0.5000 0.3194; neighbours 10 Mg at 2.91–3.36 Å, 2 Bi at 3.35 Å
Bi ×2 at 0.5000 0.5000 0.8424; neighbours 10 Mg at 3.11–3.15 Å, 2 Cu at 3.35 Å
Volume 173.2 Å³ per formula unit, formation energy 0.007 eV/atom

### MnAlO3
Space group Cm (No. 8), 10 atoms in the conventional cell
Cell: a = 9.260 Å, b = 3.847 Å, c = 3.070 Å, β = 92.03 °
Mn ×2 at 0.0541 0.0000 0.8781; neighbours 6 O at 1.89–2.21 Å
Al ×2 at 0.3749 0.0000 0.4051; neighbours 5 O at 1.75–1.95 Å
O ×2 at 0.4773 0.0000 0.9173; neighbours 2 Al at 1.80 Å, 2 Mn at 2.06 Å
O ×2 at 0.4076 0.5000 0.4319; neighbours 2 Mn at 1.89–2.21 Å, 2 Al at 1.95 Å
O ×2 at 0.1860 0.0000 0.3676; neighbours 1 Al at 1.75 Å, 2 Mn at 1.90–2.02 Å
Volume 54.6 Å³ per formula unit, formation energy -2.657 eV/atom

### Dy5Ir4Si10
Space group P4/mbm (No. 127), 38 atoms in the conventional cell
Cell: a = 12.530 Å, c = 4.235 Å
Dy ×2 at 0.0000 0.0000 0.0000; neighbours 12 Si at 2.89–3.25 Å, 4 Ir at 3.08 Å, 2 Dy at 4.24 Å
Dy ×4 at 0.1750 0.6750 0.5000; neighbours 8 Si at 2.86–3.02 Å, 4 Ir at 3.05 Å, 5 Dy at 3.71–4.24 Å
Dy ×4 at 0.3852 0.8852 0.5000; neighbours 10 Si at 3.16–3.22 Å, 4 Ir at 3.23 Å, 6 Dy at 3.71–4.24 Å
Si ×4 at 0.0663 0.5663 0.0000; neighbours 1 Si at 2.35 Å, 2 Ir at 2.44 Å, 6 Dy at 2.86–3.16 Å
Si ×8 at 0.1640 0.2010 0.0000; neighbours 2 Ir at 2.37–2.49 Å, 1 Si at 2.39 Å, 5 Dy at 2.94–3.25 Å
Si ×8 at 0.1566 0.0021 0.5000; neighbours 2 Ir at 2.40 Å, 4 Dy at 2.89–3.22 Å
Ir ×8 at 0.2448 0.0198 0.0000; neighbours 5 Si at 2.37–2.49 Å, 5 Dy at 3.05–3.23 Å
Volume 332.4 Å³ per formula unit, formation energy -0.911 eV/atom

### SrZrN2
Space group P4/nmm (No. 129), 8 atoms in the conventional cell, origin choice 2
Cell: a = 4.039 Å, c = 8.258 Å
Sr ×2 at 0.7500 0.7500 0.1437; neighbours 5 N at 2.53–2.86 Å
Zr ×2 at 0.7500 0.7500 0.5947; neighbours 5 N at 2.01–2.17 Å
N ×2 at 0.7500 0.2500 0.5000; neighbours 4 Zr at 2.17 Å
N ×2 at 0.7500 0.7500 0.8375; neighbours 1 Zr at 2.01 Å, 5 Sr at 2.53–2.86 Å
Volume 67.4 Å³ per formula unit, formation energy -1.449 eV/atom

### CdXe5P2F22
Space group Pna2_1 (No. 33), 120 atoms in the conventional cell
Cell: a = 13.949 Å, b = 17.079 Å, c = 8.421 Å
Cd ×4 at 0.6853 0.7393 0.9019; neighbours 7 F at 2.22–2.46 Å
P ×4 at 0.5366 0.8726 0.6276; neighbours 6 F at 1.59–1.65 Å
P ×4 at 0.0210 0.8771 0.1422; neighbours 6 F at 1.59–1.65 Å
Xe ×4 at 0.9845 0.6302 0.1393; neighbours 2 F at 1.96–2.06 Å
Xe ×4 at 0.7904 0.5300 0.8508; neighbours 2 F at 1.96–2.05 Å
Xe ×4 at 0.9885 0.8775 0.6445; neighbours 2 F at 1.96–2.06 Å
Xe ×4 at 0.2373 0.2535 0.8794; neighbours 2 F at 1.99–2.02 Å
Xe ×4 at 0.7304 0.4585 0.4130; neighbours 2 F at 1.96–2.05 Å
F ×4 at 0.1134 0.6776 0.0699; neighbours 1 Xe at 2.06 Å, 1 Cd at 2.24 Å
F ×4 at 0.4784 0.3101 0.7745; neighbours 1 P at 1.60 Å
F ×4 at 0.0859 0.0998 0.6868; neighbours 1 P at 1.59 Å
F ×4 at 0.1319 0.8529 0.0954; neighbours 1 P at 1.65 Å, 1 Cd at 2.39 Å
F ×4 at 0.7031 0.1468 0.4055; neighbours 1 Xe at 2.05 Å, 1 Cd at 2.22 Å
F ×4 at 0.7673 0.0685 0.9789; neighbours 1 Xe at 1.96 Å
F ×4 at 0.9362 0.3035 0.2577; neighbours 1 P at 1.65 Å, 1 Cd at 2.35 Å
F ×4 at 0.2833 0.7471 0.1424; neighbours 1 Xe at 2.02 Å, 1 Cd at 2.46 Å
F ×4 at 0.1166 0.8557 0.7579; neighbours 1 Xe at 2.06 Å, 1 Cd at 2.24 Å
F ×4 at 0.6472 0.8965 0.6206; neighbours 1 P at 1.60 Å
F ×4 at 0.3628 0.9164 0.2069; neighbours 1 Xe at 1.96 Å
F ×4 at 0.5156 0.3147 0.5128; neighbours 1 P at 1.61 Å
F ×4 at 0.0212 0.5680 0.7726; neighbours 1 P at 1.60 Å
F ×4 at 0.2460 0.7608 0.6138; neighbours 1 Xe at 1.99 Å
F ×4 at 0.4371 0.4382 0.7682; neighbours 1 P at 1.60 Å
F ×4 at 0.7917 0.4195 0.7894; neighbours 1 Xe at 1.96 Å
F ×4 at 0.9762 0.0567 0.5079; neighbours 1 P at 1.60 Å
F ×4 at 0.1335 0.0992 0.0405; neighbours 1 Xe at 1.96 Å
F ×4 at 0.9274 0.6536 0.6390; neighbours 1 P at 1.59 Å
F ×4 at 0.0536 0.6893 0.4884; neighbours 1 P at 1.60 Å
F ×4 at 0.7221 0.3421 0.3538; neighbours 1 Xe at 2.05 Å, 1 Cd at 2.22 Å
F ×4 at 0.4898 0.0603 0.0028; neighbours 1 P at 1.60 Å
Volume 501.5 Å³ per formula unit, formation energy -1.644 eV/atom

### Na4InTaSi3O12
Space group R3c (No. 161), 126 atoms in the conventional cell
Cell: a = 9.114 Å, c = 21.684 Å
Na ×18 at 0.6405 0.0118 0.2447; neighbours 7 O at 2.34–2.97 Å
Na ×6 at 0.3333 0.6667 0.1623; neighbours 6 O at 2.39–2.46 Å
Ta ×6 at 0.3333 0.6667 0.3121; neighbours 6 O at 1.95–2.03 Å
In ×6 at 0.3333 0.6667 0.0197; neighbours 6 O at 2.05–2.16 Å
Si ×18 at 0.2936 0.9935 0.2516; neighbours 4 O at 1.58–1.67 Å
O ×18 at 0.5400 0.6724 0.9797; neighbours 1 Si at 1.58 Å, 1 In at 2.05 Å, 1 Na at 2.34 Å
O ×18 at 0.1397 0.6429 0.3584; neighbours 1 Si at 1.67 Å, 1 Ta at 1.95 Å, 2 Na at 2.80–2.97 Å
O ×18 at 0.3398 0.4873 0.0831; neighbours 1 Si at 1.60 Å, 1 In at 2.16 Å, 3 Na at 2.39–2.53 Å
O ×18 at 0.3012 0.8169 0.2510; neighbours 1 Si at 1.65 Å, 1 Ta at 2.03 Å, 3 Na at 2.46–2.69 Å
Volume 260.0 Å³ per formula unit, formation energy -2.730 eV/atom